Reaction energies between solids at 0 K (computed)

3 CsCl + MnCl2 -> Cs3MnCl5   -0.40 ± 0.07 eV
2 CaO + 5 Bi2O3 -> Ca2Bi10O17   0.60 ± 0.5 eV
ZrF4 + TbF3 -> TbZrF7   0.18 ± 0.07 eV
Cs2S + 3 CoS -> Cs2Co3S4   -1.19 ± 0.2 eV
4 Ca3N2 + Hf3N4 -> 3 Ca4HfN4   -4.11 ± 0.9 eV
Ag2S + 5 La2S3 -> 2 AgLa5S8   0.25 ± 0.6 eV
BaO + Ho2O3 -> BaHo2O4   -0.30 ± 0.12 eV
CdCl2 + 4 RbCl -> Rb4CdCl6   -0.43 ± 0.08 eV

6 PbF2 + NdF3 -> Pb6NdF15   13 ± 4 kcal/mol
Li2O + ReO2 -> Li2ReO3   1 ± 2 kcal/mol
CsF + 3 IF5 -> CsI3F16   -22 ± 3 kcal/mol